Crystal structures (calculated, ±0.7 kcal/mol per atom)

### Tm2W3O12
Space group C2/c (No. 15), 68 atoms in the conventional cell
Cell: a = 7.518 Å, b = 11.170 Å, c = 11.168 Å, β = 109.21 °
Tm ×8 at 0.1671 0.8769 0.0924
W ×8 at 0.3527 0.8911 0.4467
W ×4 at 0.5000 0.6317 0.2500
O ×8 at 0.2764 0.8148 0.2976
O ×8 at 0.1714 0.0393 0.2216
O ×8 at 0.6305 0.7086 0.3953
O ×8 at 0.4487 0.2183 0.0612
O ×8 at 0.1311 0.9518 0.4583
O ×8 at 0.4373 0.9627 0.0790
Volume 221.4 Å³ per formula unit, formation energy -1098 kcal/mol

### Tm2WO6
Space group C2/c (No. 15), 72 atoms in the conventional cell
Cell: a = 16.061 Å, b = 10.882 Å, c = 5.284 Å, β = 107.69 °
Tm ×8 at 0.3298 0.6155 0.1183
Tm ×4 at 0.0000 0.3658 0.2500
Tm ×4 at 0.0000 0.8942 0.2500
W ×8 at 0.1541 0.6455 0.4338
O ×8 at 0.4085 0.4824 0.4219
O ×8 at 0.2325 0.2916 0.2390
O ×8 at 0.2358 0.5483 0.3619
O ×8 at 0.1034 0.7196 0.1151
O ×8 at 0.0788 0.5332 0.4848
O ×8 at 0.0749 0.2349 0.0768
Volume 110.0 Å³ per formula unit, formation energy -683 kcal/mol

### Tm2W3O12
Space group Pbcn (No. 60), 68 atoms in the conventional cell
Cell: a = 13.853 Å, b = 9.953 Å, c = 10.054 Å
Tm ×8 at 0.3812 0.7490 0.4667
W ×4 at 0.0000 0.9740 0.2500
W ×8 at 0.3567 0.8936 0.1169
O ×8 at 0.3594 0.9302 0.5900
O ×8 at 0.0846 0.9230 0.8336
O ×8 at 0.9388 0.8730 0.3678
O ×8 at 0.3337 0.8610 0.2874
O ×8 at 0.7353 0.8202 0.4820
O ×8 at 0.4690 0.8213 0.0729
Volume 346.6 Å³ per formula unit, formation energy -1085 kcal/mol

### Tm2WO6
Space group P2_12_12_1 (No. 19), 36 atoms in the conventional cell
Cell: a = 5.156 Å, b = 8.948 Å, c = 9.792 Å
Tm ×4 at 0.0199 0.3973 0.5335
Tm ×4 at 0.0370 0.2797 0.1269
W ×4 at 0.0396 0.0058 0.6543
O ×4 at 0.0829 0.6575 0.9702
O ×4 at 0.1766 0.5475 0.7012
O ×4 at 0.1783 0.8617 0.1811
O ×4 at 0.1943 0.8590 0.7644
O ×4 at 0.2339 0.3873 0.9326
O ×4 at 0.2514 0.0905 0.0049
Volume 112.9 Å³ per formula unit, formation energy -682 kcal/mol

### YTmO3
Space group Pnma (No. 62), 20 atoms in the conventional cell
Cell: a = 5.860 Å, b = 8.325 Å, c = 5.589 Å
Y ×4 at 0.9436 0.2500 0.0223
Tm ×4 at 0.5000 0.5000 0.0000
O ×4 at 0.4194 0.7500 0.1498
O ×8 at 0.1920 0.0810 0.1885
Volume 68.2 Å³ per formula unit, formation energy -448 kcal/mol

### YTmO3
Space group C2 (No. 5), 80 atoms in the conventional cell
Cell: a = 14.860 Å, b = 10.514 Å, c = 10.509 Å, β = 134.99 °
Y ×4 at 0.4995 0.7499 0.7498
Y ×4 at 0.7819 0.4999 0.0318
Y ×2 at 0.5000 0.0323 0.5000
Y ×2 at 0.0000 0.0319 0.5000
Y ×4 at 0.0014 0.7494 0.2499
Tm ×4 at 0.7502 0.7500 0.7826
Tm ×4 at 0.7498 0.7501 0.2825
Tm ×2 at 0.0000 0.9676 0.0000
Tm ×2 at 0.5000 0.9670 0.0000
Tm ×4 at 0.7177 0.4999 0.4675
O ×4 at 0.9005 0.3792 0.2917
O ×4 at 0.3693 0.8919 0.7180
O ×4 at 0.8709 0.8905 0.0211
O ×4 at 0.8698 0.1101 0.2187
O ×4 at 0.3682 0.1089 0.5202
O ×4 at 0.9015 0.6194 0.0088
O ×4 at 0.6431 0.6515 0.5228
O ×4 at 0.6411 0.1533 0.7606
O ×4 at 0.1423 0.8498 0.2609
O ×4 at 0.3597 0.8479 0.9776
O ×4 at 0.3999 0.3796 0.5097
O ×4 at 0.5990 0.6191 0.2072
Volume 72.6 Å³ per formula unit, formation energy -458 kcal/mol

### YTmO3
Space group P6_3cm (No. 185), 30 atoms in the conventional cell
Cell: a = 6.337 Å, c = 12.529 Å
Y ×4 at 0.6667 0.3333 0.7370
Y ×2 at 0.0000 0.0000 0.7702
Tm ×6 at 0.6670 0.6670 0.0016
O ×6 at 0.6939 0.6939 0.1746
O ×6 at 0.6369 0.6369 0.8298
O ×4 at 0.6667 0.3333 0.5291
O ×2 at 0.0000 0.0000 0.9674
Volume 72.6 Å³ per formula unit, formation energy -449 kcal/mol

### Y13Tm3O24
Space group P1 (No. 1), 40 atoms in the conventional cell
Cell: a = 9.130 Å, b = 9.136 Å, c = 9.137 Å, α = 109.47 °, β = 109.45 °, γ = 109.44 °
Y ×1 at 0.0319 0.2815 0.2500
Y ×1 at 0.9992 0.4999 0.9999
Y ×1 at 0.2825 0.2492 0.0324
Y ×1 at 0.2169 0.7501 0.4677
Y ×1 at 0.7499 0.5332 0.2821
Y ×1 at 0.7497 0.0322 0.7826
Y ×1 at 0.5001 0.5002 0.5003
Y ×1 at 0.4670 0.2170 0.7504
Y ×1 at 0.5335 0.7835 0.2494
Y ×1 at 0.2505 0.4676 0.7179
Y ×1 at 0.2494 0.9670 0.2171
Y ×1 at 0.7830 0.2499 0.5321
Y ×1 at 0.9674 0.7178 0.7500
Tm ×1 at 0.0003 0.0003 0.4999
Tm ×1 at 0.5002 0.9998 1.0000
Tm ×1 at 0.7171 0.7506 0.9670
O ×1 at 0.9576 0.4895 0.2288
O ×1 at 0.5427 0.2689 0.0323
O ×1 at 0.2711 0.5418 0.5103
O ×1 at 0.9660 0.7391 0.0101
O ×1 at 0.7738 0.7638 0.2285
O ×1 at 0.4674 0.9572 0.7309
O ×1 at 0.2374 0.0107 0.4682
O ×1 at 0.2616 0.2293 0.2717
O ×1 at 0.0094 0.7739 0.5420
O ×1 at 0.4895 0.5321 0.2604
O ×1 at 0.7689 0.0303 0.0423
O ×1 at 0.7286 0.2706 0.7600
O ×1 at 0.2708 0.7288 0.2389
O ×1 at 0.2311 0.9671 0.9575
O ×1 at 0.5127 0.4702 0.7419
O ×1 at 0.9903 0.2267 0.4581
O ×1 at 0.7629 0.9889 0.5318
O ×1 at 0.7382 0.7706 0.7300
O ×1 at 0.2265 0.2367 0.7693
O ×1 at 0.5325 0.0428 0.2691
O ×1 at 0.7290 0.4583 0.4895
O ×1 at 0.0313 0.2606 0.9897
O ×1 at 0.4593 0.7312 0.9676
O ×1 at 0.0427 0.5108 0.7720
Volume 587.1 Å³ per formula unit, formation energy -3676 kcal/mol

Crystal structures (±0.04 eV/atom)

### YbTmO3
Space group R3 (No. 146), 15 atoms in the conventional cell
Cell: a = 5.484 Å, c = 8.057 Å
Yb ×3; neighbours 6 O at 2.20–2.31 Å
Tm ×3; neighbours 6 O at 2.20–2.31 Å
O ×9; neighbours 2 Yb at 2.20–2.31 Å, 2 Tm at 2.20–2.31 Å
Volume 70.0 Å³ per formula unit, formation energy -3.596 eV/atom

### Tm4Zr3O12
Space group P-1 (No. 2), 19 atoms in the conventional cell
Cell: a = 6.266 Å, b = 6.305 Å, c = 6.452 Å, α = 99.82 °, β = 98.74 °, γ = 99.54 °
Tm ×2; neighbours 7 O at 2.19–2.43 Å
Tm ×2; neighbours 7 O at 2.19–2.51 Å
Zr ×1; neighbours 6 O at 2.06–2.15 Å
Zr ×2; neighbours 7 O at 2.05–2.94 Å
O ×2; neighbours 3 Zr at 2.09–2.94 Å, 1 Tm at 2.27 Å
O ×2; neighbours 1 Zr at 2.06 Å, 3 Tm at 2.22–2.43 Å
O ×2; neighbours 2 Zr at 2.11–2.15 Å, 2 Tm at 2.29–2.51 Å
O ×2; neighbours 1 Zr at 2.16 Å, 3 Tm at 2.19–2.26 Å
O ×2; neighbours 2 Zr at 2.09–2.20 Å, 2 Tm at 2.19–2.37 Å
O ×2; neighbours 1 Zr at 2.05 Å, 3 Tm at 2.26–2.35 Å
Volume 243.4 Å³ per formula unit, formation energy -3.908 eV/atom

### U3O8
Space group Cmcm (No. 63), 44 atoms in the conventional cell
Cell: a = 7.060 Å, b = 11.411 Å, c = 8.306 Å
U ×4; neighbours 7 O at 1.90–2.36 Å
U ×4; neighbours 7 O at 2.05–2.39 Å
U ×4; neighbours 6 O at 2.08–2.26 Å
O ×8; neighbours 3 U at 2.08–2.39 Å
O ×8; neighbours 2 U at 1.90–2.26 Å
O ×8; neighbours 3 U at 2.09–2.36 Å
O ×4; neighbours 2 U at 2.05–2.08 Å
O ×4; neighbours 2 U at 2.08 Å
Volume 167.3 Å³ per formula unit, formation energy -3.424 eV/atom

### U6O11
Space group Cm (No. 8), 34 atoms in the conventional cell
Cell: a = 6.675 Å, b = 11.556 Å, c = 6.674 Å, β = 109.51 °
U ×4; neighbours 8 O at 2.32–2.44 Å
U ×4; neighbours 7 O at 2.32–2.36 Å
U ×2; neighbours 7 O at 2.33–2.36 Å
U ×2; neighbours 7 O at 2.32–2.39 Å
O ×4; neighbours 4 U at 2.32–2.39 Å
O ×4; neighbours 4 U at 2.33–2.44 Å
O ×2; neighbours 4 U at 2.32–2.40 Å
O ×4; neighbours 4 U at 2.32–2.34 Å
O ×4; neighbours 4 U at 2.32–2.42 Å
O ×2; neighbours 4 U at 2.33–2.36 Å
O ×2; neighbours 4 U at 2.34 Å
Volume 242.6 Å³ per formula unit, formation energy -3.612 eV/atom